Relaxed crystal structures (calculated, from a machine-learned potential, ±0.05 eV/atom)

Ho4PdCd
Space group F-43m (No. 216), 96 atoms in the conventional cell
Cell: a = 13.489 Å
Ho ×16; neighbours 3 Pd at 2.83 Å, 3 Cd at 3.29 Å, 9 Ho at 3.48–4.00 Å
Ho ×24; neighbours 2 Pd at 2.83 Å, 2 Cd at 3.46 Å, 10 Ho at 3.56–3.61 Å
Ho ×24; neighbours 2 Cd at 3.22 Å, 10 Ho at 3.48–3.58 Å, 2 Pd at 3.48 Å
Cd ×16; neighbours 3 Cd at 3.11 Å, 9 Ho at 3.22–3.46 Å
Pd ×16; neighbours 9 Ho at 2.83–3.48 Å
Volume 153.4 Å³ per formula unit, formation energy -0.468 eV/atom

---

Er2TiO5
Space group C2/c (No. 15), 32 atoms in the conventional cell
Cell: a = 11.633 Å, b = 5.199 Å, c = 7.401 Å, β = 114.26 °
Er ×8; neighbours 7 O at 2.16–3.17 Å
Ti ×4; neighbours 6 O at 1.93–2.04 Å
O ×8; neighbours 1 Ti at 1.97 Å, 3 Er at 2.16–3.17 Å
O ×8; neighbours 1 Ti at 1.93 Å, 3 Er at 2.19–2.57 Å
O ×4; neighbours 2 Ti at 2.04 Å, 2 Er at 2.31 Å
Volume 102.0 Å³ per formula unit, formation energy -3.670 eV/atom


Relaxed crystal structures (±0.7 kcal/mol per atom)

SrCrSnNbO6
Space group F-43m (No. 216), 40 atoms in the conventional cell
Cell: a = 7.857 Å
Sr ×4 at 0.2500 0.2500 0.7500; neighbours 12 O at 2.78 Å
Nb ×4 at 0.0000 0.5000 0.0000; neighbours 6 O at 1.97 Å
Cr ×4 at 0.5000 0.5000 0.0000; neighbours 6 O at 1.96 Å
Sn ×4 at 0.7500 0.7500 0.2500; neighbours 12 O at 2.78 Å
O ×24 at 0.0000 0.2495 0.0000; neighbours 1 Cr at 1.96 Å, 1 Nb at 1.97 Å, 2 Sn at 2.78 Å, 2 Sr at 2.78 Å
Volume 121.3 Å³ per formula unit, formation energy −588 kcal/mol
Same arrangement of atoms: SrCaBiSbO6, LiBaLaTeO6, BaCaTbSbO6, BaSrPrBiO6

Li5Co2Mn2P4O16
Space group P1 (No. 1), 29 atoms in the conventional cell
Cell: a = 4.772 Å, b = 6.145 Å, c = 10.281 Å, α = 87.60 °, β = 88.32 °, γ = 89.68 °
Li ×1 at 0.9669 0.0197 0.9848; neighbours 5 O at 2.03–2.16 Å
Li ×1 at 0.8850 0.5237 0.8682; neighbours 4 O at 1.89–2.01 Å
Li ×1 at 0.5243 0.4800 0.5205; neighbours 5 O at 1.96–2.37 Å
Li ×1 at 0.4931 0.0130 0.5082; neighbours 6 O at 2.02–2.36 Å
Li ×1 at 0.1124 0.4733 0.1205; neighbours 4 O at 1.85–1.99 Å
Mn ×1 at 0.4470 0.7813 0.7797; neighbours 6 O at 2.08–2.36 Å
Mn ×1 at 0.5517 0.2207 0.2179; neighbours 6 O at 2.13–2.37 Å
Co ×1 at 0.9492 0.2384 0.7044; neighbours 5 O at 2.08–2.29 Å
Co ×1 at 0.0410 0.7666 0.2921; neighbours 5 O at 2.01–2.18 Å
P ×1 at 0.3925 0.2581 0.9084; neighbours 4 O at 1.52–1.55 Å
P ×1 at 0.9119 0.7503 0.5946; neighbours 4 O at 1.52–1.55 Å
P ×1 at 0.0876 0.2540 0.3997; neighbours 4 O at 1.52–1.57 Å
P ×1 at 0.6085 0.7385 0.0953; neighbours 4 O at 1.52–1.56 Å
O ×1 at 0.7084 0.7636 0.9515; neighbours 1 P at 1.54 Å, 2 Li at 1.91–2.05 Å, 1 Mn at 2.19 Å
O ×1 at 0.7119 0.2498 0.9010; neighbours 1 P at 1.52 Å, 2 Li at 1.89–2.04 Å, 1 Co at 2.29 Å
O ×1 at 0.2574 0.0681 0.8388; neighbours 1 P at 1.55 Å, 1 Li at 2.03 Å, 1 Mn at 2.08 Å, 1 Co at 2.27 Å
O ×1 at 0.2767 0.4755 0.8518; neighbours 1 P at 1.54 Å, 1 Li at 1.89 Å, 1 Mn at 2.15 Å
O ×1 at 0.7882 0.5574 0.6797; neighbours 1 P at 1.55 Å, 2 Li at 2.01–2.16 Å, 1 Co at 2.11 Å, 1 Mn at 2.36 Å
O ×1 at 0.7640 0.9499 0.6524; neighbours 1 P at 1.54 Å, 1 Li at 2.02 Å, 1 Co at 2.08 Å, 1 Mn at 2.21 Å
O ×1 at 0.2307 0.7624 0.5968; neighbours 1 P at 1.52 Å, 2 Li at 2.15–2.37 Å, 1 Mn at 2.18 Å
O ×1 at 0.2129 0.2726 0.5334; neighbours 1 P at 1.52 Å, 2 Li at 1.96–2.10 Å, 1 Co at 2.14 Å
O ×1 at 0.8037 0.7268 0.4560; neighbours 1 P at 1.54 Å, 1 Co at 2.01 Å, 2 Li at 2.10–2.36 Å
O ×1 at 0.7687 0.2387 0.4010; neighbours 1 P at 1.52 Å, 2 Li at 2.16–2.26 Å, 1 Mn at 2.18 Å
O ×1 at 0.2276 0.0489 0.3391; neighbours 1 P at 1.57 Å, 1 Co at 2.04 Å, 1 Li at 2.18 Å, 1 Mn at 2.20 Å
O ×1 at 0.1980 0.4459 0.3092; neighbours 1 P at 1.56 Å, 1 Li at 1.99 Å, 1 Co at 2.11 Å, 1 Mn at 2.37 Å
O ×1 at 0.7305 0.5258 0.1544; neighbours 1 P at 1.54 Å, 1 Li at 1.87 Å, 1 Mn at 2.13 Å
O ×1 at 0.7536 0.9257 0.1660; neighbours 1 P at 1.56 Å, 1 Co at 2.12 Å, 1 Mn at 2.13 Å, 1 Li at 2.16 Å
O ×1 at 0.2914 0.7491 0.1122; neighbours 1 P at 1.52 Å, 1 Li at 1.90 Å, 1 Co at 2.18 Å
O ×1 at 0.2852 0.2325 0.0520; neighbours 1 P at 1.55 Å, 2 Li at 1.85–2.16 Å, 1 Mn at 2.16 Å
Volume 301.1 Å³ per formula unit, formation energy −1586 kcal/mol

SrBPO5
Space group P3_221 (No. 154), 24 atoms in the conventional cell
Cell: a = 6.823 Å, c = 6.788 Å
Sr ×3 at 0.0000 0.3929 0.8333; neighbours 10 O at 2.47–2.83 Å
B ×3 at 0.0990 0.0990 0.5000; neighbours 4 O at 1.43–1.51 Å
P ×3 at 0.5948 0.5948 0.0000; neighbours 4 O at 1.50–1.58 Å
O ×3 at 0.9541 0.0000 0.6667; neighbours 2 B at 1.43 Å, 2 Sr at 2.78 Å
O ×6 at 0.8622 0.4494 0.4794; neighbours 1 P at 1.50 Å, 2 Sr at 2.47–2.68 Å
O ×6 at 0.8491 0.1871 0.2060; neighbours 1 B at 1.51 Å, 1 P at 1.58 Å, 2 Sr at 2.72–2.83 Å
Volume 91.2 Å³ per formula unit, formation energy −562 kcal/mol
Same arrangement of atoms: BaBPO5